# EPaO4, E = Ce, Pm, Sm, Eu, Tb, Ho and Er, space group P4/mmm (No. 123) (computed, ±4 kJ/mol per atom)

compound  a (Å)  c (Å)  E–O distance (Å)  formation energy (kJ/mol)
CePaO4    3.828  5.548  2.43              -2333
PmPaO4    3.807  5.462  2.39              -2344
SmPaO4    3.800  5.436  2.38              -2339
EuPaO4    3.794  5.419  2.37              -2255
TbPaO4    3.783  5.372  2.35              -2355
HoPaO4    3.771  5.334  2.34              -2365
ErPaO4    3.767  5.319  2.33              -2367

* * *

# ZPd2Al3, Z = La, Ce, Nd, Sm and Gd, space group P6/mmm (No. 191) (±1.2 kcal/mol per atom)

compound,a (Å),c (Å),volume per formula unit (Å³),Z–Pd distance (Å),formation energy (kcal/mol)
LaPd2Al3,5.493,4.205,109.9,3.17,-121
CePd2Al3,5.414,4.194,106.5,3.13,-124
NdPd2Al3,5.420,4.192,106.6,3.13,-123
SmPd2Al3,5.394,4.185,105.5,3.11,-123
GdPd2Al3,5.373,4.179,104.5,3.10,-123